Crystal structure (calculated, ±1.2 kcal/mol per atom)

Ti2W3As4
Space group Cm (No. 8), 18 atoms in the conventional cell
Cell: a = 13.484 Å, b = 3.309 Å, c = 9.507 Å, β = 134.40 °
Ti ×2 at 0.0015 0.0000 0.0028; neighbours 6 W at 2.76–2.80 Å, 4 As at 2.76–2.79 Å, 4 Ti at 2.84–3.31 Å
Ti ×2 at 0.3676 0.0000 0.6686; neighbours 5 As at 2.48–2.58 Å, 4 Ti at 2.84–3.31 Å, 4 W at 3.03–3.23 Å
As ×2 at 0.2856 0.0000 0.3400; neighbours 2 Ti at 2.48–2.79 Å, 4 W at 2.58–2.62 Å
As ×2 at 0.7193 0.0000 0.6658; neighbours 3 W at 2.54–2.56 Å, 3 Ti at 2.58–2.77 Å
As ×2 at 0.4461 0.5000 0.2350; neighbours 5 W at 2.51–2.64 Å, 1 Ti at 2.78 Å
As ×2 at 0.5545 0.5000 0.7702; neighbours 3 W at 2.52–2.59 Å, 3 Ti at 2.57–2.76 Å
W ×2 at 0.6262 0.0000 0.3214; neighbours 5 As at 2.55–2.62 Å, 4 Ti at 2.76–3.03 Å, 4 W at 3.18–3.31 Å
W ×2 at 0.1964 0.5000 0.0639; neighbours 5 As at 2.51–2.59 Å, 3 Ti at 2.80–3.23 Å, 5 W at 2.98–3.31 Å
W ×2 at 0.8027 0.5000 0.9323; neighbours 5 As at 2.52–2.64 Å, 3 Ti at 2.80–3.18 Å, 5 W at 2.98–3.31 Å
Volume 151.5 Å³ per formula unit, formation energy -85 kcal/mol


Crystal structures (±0.05 eV per atom)

Mg6MoCo
Space group Amm2 (No. 38), 16 atoms in the conventional cell
Cell: a = 4.711 Å, b = 5.853 Å, c = 10.761 Å
Mg ×4 at 0.5000 0.2620 0.0827; neighbours 2 Co at 2.75–3.37 Å, 8 Mg at 2.79–3.09 Å, 2 Mo at 2.97 Å
Mg ×2 at 0.5000 0.0000 0.3262; neighbours 10 Mg at 2.89–3.09 Å, 2 Co at 2.94 Å
Mg ×4 at 0.0000 0.7430 0.4223; neighbours 8 Mg at 2.84–3.10 Å, 2 Mo at 2.87–3.25 Å, 2 Co at 3.03 Å
Mg ×2 at 0.0000 0.0000 0.1702; neighbours 10 Mg at 2.89–3.10 Å, 2 Mo at 2.93 Å
Co ×2 at 0.5000 0.5000 0.3035; neighbours 2 Mo at 2.65 Å, 10 Mg at 2.75–3.37 Å
Mo ×2 at 0.0000 0.5000 0.1902; neighbours 2 Co at 2.65 Å, 10 Mg at 2.87–3.25 Å
Volume 148.4 Å³ per formula unit, formation energy 2.12 eV per formula unit

HgGa2O4
Space group Pnma (No. 62), 28 atoms in the conventional cell
Cell: a = 8.824 Å, b = 2.942 Å, c = 12.522 Å
Ga ×4 at 0.6465 0.2500 0.3069; neighbours 5 O at 1.84–2.00 Å
Ga ×4 at 0.5426 0.2500 0.8912; neighbours 6 O at 1.91–2.10 Å
Hg ×4 at 0.6754 0.2500 0.5646; neighbours 2 O at 2.00–2.02 Å
O ×4 at 0.5635 0.2500 0.1720; neighbours 3 Ga at 1.84–1.91 Å
O ×4 at 0.4615 0.2500 0.6163; neighbours 1 Hg at 2.00 Å, 2 Ga at 2.00 Å
O ×4 at 0.7861 0.7500 0.2982; neighbours 3 Ga at 1.91 Å
O ×4 at 0.8771 0.2500 0.4878; neighbours 1 Hg at 2.02 Å, 3 Ga at 2.03–2.10 Å
Volume 81.3 Å³ per formula unit, formation energy -12.01 eV per formula unit